RbKO polymorphs (calculated, from a machine-learned potential, ±7 meV/atom)

1) P4/nmm, 69.7 Å³ per formula unit, energy above the lowest 0 meV/atom
   K: 5 O at 2.48–3.39 Å
   Rb: 4 O at 2.79 Å
   O: 5 K at 2.48–3.39 Å, 4 Rb at 2.79 Å

2) I4/mmm, 97.6 Å³ per formula unit, energy above the lowest 55 meV/atom
   K: 2 O at 2.52 Å
   Rb: 4 O at 2.85–2.94 Å
   O: 2 K at 2.52 Å, 4 Rb at 2.85–2.94 Å

Crystal structures (±0.05 eV/atom)

RbK3
Space group Fm-3m (No. 225), 16 atoms in the conventional cell
Cell: a = 10.544 Å
K ×8 at 0.2500 0.7500 0.2500; neighbours 4 Rb at 4.57 Å, 4 K at 4.57 Å
K ×4 at 0.0000 0.0000 0.0000; neighbours 8 K at 4.57 Å, 6 Rb at 5.27 Å
Rb ×4 at 0.5000 0.0000 0.0000; neighbours 14 K at 4.57–5.27 Å
Volume 293.0 Å³ per formula unit, formation energy 0.006 eV/atom

---

Li6SbS2
Space group I4/mmm (No. 139), 18 atoms in the conventional cell
Cell: a = 4.002 Å, c = 19.111 Å
Li ×8 at 0.5000 0.0000 0.6019; neighbours 2 S at 2.45 Å, 2 Sb at 2.79 Å
Li ×4 at 0.5000 0.0000 0.7500; neighbours 4 S at 2.45 Å
Sb ×2 at 0.0000 0.0000 0.5000; neighbours 8 Li at 2.79 Å
S ×4 at 0.5000 0.5000 0.6758; neighbours 8 Li at 2.45 Å
Volume 153.0 Å³ per formula unit, formation energy -1.173 eV/atom

---

Li3Nd3Te2O12
Space group Ia-3d (No. 230), 160 atoms in the conventional cell
Cell: a = 12.488 Å
Li ×24 at 0.7500 0.1250 0.0000; neighbours 4 O at 1.91 Å
Nd ×24 at 0.3750 0.0000 0.7500; neighbours 8 O at 2.41–2.53 Å
Te ×16 at 0.5000 0.0000 0.0000; neighbours 6 O at 1.92 Å
O ×96 at 0.2774 0.6070 0.8004; neighbours 1 Li at 1.91 Å, 1 Te at 1.92 Å, 2 Nd at 2.41–2.53 Å
Volume 243.4 Å³ per formula unit, formation energy -2.603 eV/atom